Relaxed crystal structures (computed, ±1.2 kcal/mol per atom)

### CrN2
Space group Cc (No. 9), 48 atoms in the conventional cell
Cell: a = 7.594 Å, b = 13.444 Å, c = 7.769 Å, β = 118.61 °
Cr ×4 at 0.8620 0.8902 0.4187
Cr ×4 at 0.1350 0.8929 0.0724
Cr ×4 at 0.5097 0.8452 0.9682
Cr ×4 at 0.4911 0.8398 0.5276
N ×4 at 0.0033 0.9945 0.5081
N ×4 at 0.4970 0.8766 0.7553
N ×4 at 0.6984 0.8804 0.5208
N ×4 at 0.2908 0.8882 0.9774
N ×4 at 0.7294 0.8961 0.1744
N ×4 at 0.2895 0.8861 0.3357
N ×4 at 0.9832 0.7913 0.0038
N ×4 at 0.0103 0.7796 0.4874
Volume 43.5 Å³ per formula unit, formation energy 35 kcal/mol

---

### Rb3Er
Space group Pm-3m (No. 221), 4 atoms in the conventional cell
Cell: a = 6.561 Å
Rb ×3 at 0.5000 0.0000 0.0000
Er ×1 at 0.5000 0.5000 0.5000
Volume 282.4 Å³ per formula unit, formation energy 51 kcal/mol
Same arrangement of atoms: Tl3In, MgNb3, SrMg3, Co3Ir

---

### Pr3HfSb5
Space group P6_3/mcm (No. 193), 18 atoms in the conventional cell
Cell: a = 9.403 Å, c = 6.241 Å
Pr ×6 at 0.0000 0.3829 0.7500
Hf ×2 at 0.0000 0.0000 0.5000
Sb ×6 at 0.0000 0.7380 0.7500
Sb ×4 at 0.6667 0.3333 0.5000
Volume 238.9 Å³ per formula unit, formation energy -243 kcal/mol
Same arrangement of atoms: Ce3ZrSb5

---

### Tl4B8O17
Space group P-1 (No. 2), 58 atoms in the conventional cell
Cell: a = 7.363 Å, b = 8.605 Å, c = 10.585 Å, α = 96.26 °, β = 97.00 °, γ = 91.84 °
Tl ×2 at 0.7224 0.7090 0.9959
Tl ×2 at 0.9230 0.0037 0.8430
Tl ×2 at 0.3545 0.3882 0.6766
Tl ×2 at 0.8635 0.1981 0.4898
B ×2 at 0.5912 0.1553 0.8699
B ×2 at 0.2884 0.0296 0.7512
B ×2 at 0.5628 0.8781 0.7640
B ×2 at 0.6462 0.8044 0.5533
B ×2 at 0.6834 0.6164 0.6938
B ×2 at 0.9974 0.5250 0.6981
B ×2 at 0.7795 0.3710 0.7922
B ×2 at 0.6852 0.4005 0.0118
O ×2 at 0.6035 0.2525 0.9954
O ×2 at 0.3907 0.1611 0.8187
O ×2 at 0.6316 0.9901 0.8794
O ×2 at 0.1045 0.0389 0.7159
O ×2 at 0.3695 0.8923 0.7301
O ×2 at 0.6652 0.9161 0.6581
O ×2 at 0.6086 0.7204 0.7949
O ×2 at 0.6797 0.8338 0.4355
O ×2 at 0.5954 0.6523 0.5703
O ×2 at 0.8808 0.6455 0.7021
O ×2 at 0.6414 0.4518 0.7080
O ×2 at 0.1527 0.5445 0.6418
O ×2 at 0.9547 0.3869 0.7446
O ×2 at 0.7902 0.4509 0.9237
O ×2 at 0.7190 0.2111 0.7900
O ×2 at 0.6519 0.5182 0.1035
O ×2 at 0.0395 0.1628 0.0149
Volume 330.5 Å³ per formula unit, formation energy -1390 kcal/mol

---

### DyNiB4
Space group I4/mmm (No. 139), 48 atoms in the conventional cell
Cell: a = 7.495 Å, c = 8.497 Å
Dy ×4 at 0.5000 0.5000 0.2981
Dy ×4 at 0.5000 0.0000 0.7500
Ni ×8 at 0.0000 0.7728 0.5000
B ×16 at 0.6115 0.7761 0.5000
B ×16 at 0.7668 0.7668 0.3472
Volume 59.7 Å³ per formula unit, formation energy -84 kcal/mol
Same arrangement of atoms: ErNiB4, HoNiB4, GdNiB4, SmNiB4

---

### MoN
Space group C2/m (No. 12), 8 atoms in the conventional cell
Cell: a = 7.018 Å, b = 3.037 Å, c = 4.232 Å, β = 95.22 °
Mo ×4 at 0.3248 0.0000 0.2126
N ×4 at 0.3727 0.0000 0.7256
Volume 22.5 Å³ per formula unit, formation energy -10 kcal/mol


Relaxed crystal structures (±0.05 eV/atom)

CrN2
Space group P1 (No. 1), 72 atoms in the conventional cell
Cell: a = 8.505 Å, b = 11.466 Å, c = 11.683 Å, α = 106.43 °, β = 104.78 °, γ = 107.91 °
Cr: neighbours 3 to 6 N at 1.74–2.51 Å, 0 to 3 Cr at 2.45–2.60 Å
N: neighbours 0 to 2 N at 1.10–1.45 Å, 0 to 5 Cr at 1.74–2.51 Å
Volume 40.2 Å³ per formula unit, formation energy 0.271 eV/atom

---

Co3Ir
Space group P-6m2 (No. 187), 4 atoms in the conventional cell
Cell: a = 2.597 Å, c = 8.141 Å
Co ×1 at 0.0000 0.0000 0.0000
Co ×2 at 0.6667 0.3333 0.7598
Ir ×1 at 0.0000 0.0000 0.5000
Volume 47.6 Å³ per formula unit, formation energy 0.023 eV/atom

---

NiLa2O4
Space group Cmc2_1 (No. 36), 28 atoms in the conventional cell
Cell: a = 3.960 Å, b = 13.574 Å, c = 7.209 Å
La ×4 at 0.0000 0.2218 0.1377
La ×4 at 0.0000 0.4493 0.3484
Ni ×4 at 0.5000 0.3940 0.0367
O ×4 at 0.5000 0.4588 0.6415
O ×4 at 0.5000 0.2429 0.9725
O ×4 at 0.0000 0.1497 0.7930
O ×4 at 0.5000 0.1019 0.5074
Volume 96.9 Å³ per formula unit, formation energy -2.856 eV/atom

---

BeH6N2F2
Space group P2_1/c (No. 14), 44 atoms in the conventional cell
Cell: a = 4.831 Å, b = 6.767 Å, c = 10.296 Å, β = 91.66 °
Be ×4 at 0.8599 0.3624 0.8163
H ×4 at 0.7497 0.1545 0.9905
H ×4 at 0.5158 0.1342 0.8729
H ×4 at 0.8219 0.0328 0.8588
H ×4 at 0.7641 0.6929 0.8240
H ×4 at 0.4932 0.5661 0.8661
H ×4 at 0.7504 0.6041 0.9716
N ×4 at 0.7216 0.1542 0.8918
N ×4 at 0.7031 0.5741 0.8764
F ×4 at 0.1710 0.3646 0.8485
F ×4 at 0.8071 0.3563 0.6700
Volume 84.1 Å³ per formula unit, formation energy -1.251 eV/atom

---

LiCrSi2O6
Space group Pbca (No. 61), 80 atoms in the conventional cell
Cell: a = 5.208 Å, b = 17.836 Å, c = 8.572 Å
Li ×8 at 0.6149 0.8753 0.0089
Cr ×8 at 0.6162 0.8749 0.6571
Si ×8 at 0.2133 0.9740 0.1603
Si ×8 at 0.4426 0.7751 0.3411
O ×8 at 0.4294 0.9466 0.2853
O ×8 at 0.7901 0.9339 0.8335
O ×8 at 0.7836 0.9370 0.5035
O ×8 at 0.4422 0.8168 0.8329
O ×8 at 0.9512 0.8089 0.9877
O ×8 at 0.6717 0.8054 0.2300
Volume 99.5 Å³ per formula unit, formation energy -2.893 eV/atom

---

MgCo2Fe4O8
Space group Imm2 (No. 44), 30 atoms in the conventional cell
Cell: a = 5.857 Å, b = 6.047 Å, c = 9.108 Å
Mg ×2 at 0.0000 0.5000 0.9727
Fe ×4 at 0.5000 0.2593 0.8721
Fe ×4 at 0.2122 0.0000 0.6808
Co ×2 at 0.0000 0.5000 0.6876
Co ×2 at 0.5000 0.5000 0.5309
O ×4 at 0.5000 0.7850 0.6395
O ×4 at 0.7321 0.0000 0.8900
O ×4 at 0.0000 0.2180 0.5921
O ×4 at 0.2590 0.5000 0.8445
Volume 161.3 Å³ per formula unit, formation energy -1.526 eV/atom

---

CaCu2Ge2
Space group I4/mmm (No. 139), 10 atoms in the conventional cell
Cell: a = 4.110 Å, c = 10.189 Å
Ca ×2 at 0.5000 0.5000 0.5000
Cu ×4 at 0.5000 0.0000 0.2500
Ge ×4 at 0.0000 0.0000 0.3786
Volume 86.1 Å³ per formula unit, formation energy -0.390 eV/atom

---

MgPrGa
Space group P-62m (No. 189), 9 atoms in the conventional cell
Cell: a = 7.442 Å, c = 4.502 Å
Pr ×3 at 0.0000 0.4229 0.0000
Mg ×3 at 0.0000 0.7566 0.5000
Ga ×2 at 0.3333 0.6667 0.5000
Ga ×1 at 0.0000 0.0000 0.0000
Volume 72.0 Å³ per formula unit, formation energy -0.550 eV/atom


Relaxed crystal structures (±1.2 kcal/mol per atom)

### CrN2
Space group P1 (No. 1), 108 atoms in the conventional cell
Cell: a = 7.442 Å, b = 12.400 Å, c = 14.702 Å, α = 91.95 °, β = 93.22 °, γ = 96.86 °
Cr: neighbours 4 to 6 N at 1.60–2.61 Å, 0 to 2 Cr at 2.51–2.61 Å
N: neighbours 0 to 4 Cr at 1.60–2.61 Å, 0 to 2 N at 1.10–1.33 Å
Volume 37.3 Å³ per formula unit, formation energy 23 kcal/mol

---

### MgAl2
Space group P6/mmm (No. 191), 3 atoms in the conventional cell
Cell: a = 4.647 Å, c = 2.967 Å
Mg ×1 at 0.0000 0.0000 0.5000; neighbours 2 Mg at 2.97 Å, 12 Al at 3.07 Å
Al ×2 at 0.6667 0.3333 0.0000; neighbours 5 Al at 2.68–2.97 Å, 6 Mg at 3.07 Å
Volume 55.5 Å³ per formula unit, formation energy 1 kcal/mol

---

### Rb2Pt3S4
Space group Fmmm (No. 69), 36 atoms in the conventional cell
Cell: a = 6.334 Å, b = 10.782 Å, c = 12.714 Å
Rb ×8 at 0.0000 0.0000 0.3468; neighbours 8 S at 3.43–3.68 Å
Pt ×8 at 0.7500 0.2500 0.0000; neighbours 4 S at 2.35 Å
Pt ×4 at 0.0000 0.5000 0.5000; neighbours 4 S at 2.35 Å
S ×16 at 0.0000 0.3321 0.3826; neighbours 3 Pt at 2.35 Å, 4 Rb at 3.43–3.68 Å
Volume 217.1 Å³ per formula unit, formation energy -157 kcal/mol

---

### Na2Ba
Space group P6_3/mmc (No. 194), 12 atoms in the conventional cell
Cell: a = 7.317 Å, c = 11.808 Å
Ba ×4 at 0.3333 0.6667 0.4387; neighbours 12 Na at 4.22–4.29 Å, 4 Ba at 4.46 Å
Na ×6 at 0.1694 0.3389 0.7500; neighbours 6 Na at 3.60–3.72 Å, 6 Ba at 4.22–4.28 Å
Na ×2 at 0.0000 0.0000 0.0000; neighbours 6 Na at 3.65 Å, 6 Ba at 4.29 Å
Volume 136.9 Å³ per formula unit, formation energy -2 kcal/mol

---

### Ta3Cr8Si
Space group P3m1 (No. 156), 12 atoms in the conventional cell
Cell: a = 4.858 Å, c = 7.928 Å
Ta ×1 at 0.0000 0.0000 0.4417; neighbours 12 Cr at 2.78–2.85 Å, 3 Si at 2.97 Å, 1 Ta at 3.02 Å
Ta ×1 at 0.0000 0.0000 0.0605; neighbours 12 Cr at 2.84–2.87 Å, 4 Ta at 2.98–3.02 Å
Ta ×1 at 0.3333 0.6667 0.9337; neighbours 12 Cr at 2.85–2.88 Å, 1 Si at 2.93 Å, 3 Ta at 2.98 Å
Cr ×1 at 0.6667 0.3333 0.5005; neighbours 6 Cr at 2.42–2.43 Å, 3 Ta at 2.84 Å, 3 Si at 2.85 Å
Cr ×1 at 0.6667 0.3333 0.0007; neighbours 6 Cr at 2.47 Å, 6 Ta at 2.84 Å
Cr ×3 at 0.8367 0.6734 0.7465; neighbours 6 Cr at 2.38–2.48 Å, 4 Ta at 2.78–2.85 Å, 2 Si at 2.83 Å
Cr ×3 at 0.4951 0.9902 0.2533; neighbours 6 Cr at 2.36–2.50 Å, 1 Si at 2.81 Å, 5 Ta at 2.85–2.88 Å
Si ×1 at 0.3333 0.6667 0.5638; neighbours 12 Cr at 2.81–2.85 Å, 4 Ta at 2.93–2.97 Å
Volume 162.0 Å³ per formula unit, formation energy -9 kcal/mol

---

### Pm3Sm
Space group Pm-3m (No. 221), 4 atoms in the conventional cell
Cell: a = 5.046 Å
Pm ×3 at 0.5000 0.0000 0.0000; neighbours 4 Sm at 3.57 Å, 8 Pm at 3.57 Å
Sm ×1 at 0.5000 0.5000 0.5000; neighbours 12 Pm at 3.57 Å
Volume 128.5 Å³ per formula unit, formation energy 1 kcal/mol


Relaxed crystal structure (±5 kJ/mol per atom)

### Mn10CrN9
Space group P2_1/c (No. 14), 80 atoms in the conventional cell
Cell: a = 6.554 Å, b = 8.232 Å, c = 14.908 Å, β = 105.80 °
Mn ×4 at 0.0836 0.8752 0.0686; neighbours 5 N at 2.01–2.10 Å
Mn ×4 at 0.0855 0.1251 0.5680; neighbours 5 N at 2.02–2.12 Å
Mn ×4 at 0.2711 0.8751 0.7045; neighbours 6 N at 2.06–2.11 Å
Mn ×4 at 0.2713 0.3749 0.7046; neighbours 6 N at 2.06–2.14 Å
Mn ×4 at 0.1901 0.3745 0.8894; neighbours 5 N at 2.03–2.11 Å
Mn ×4 at 0.4612 0.1242 0.8451; neighbours 5 N at 2.01–2.18 Å
Mn ×4 at 0.5393 0.1257 0.6560; neighbours 5 N at 2.01–2.16 Å
Mn ×4 at 0.8075 0.3757 0.6099; neighbours 5 N at 2.02–2.13 Å
Mn ×4 at 0.9997 0.1250 0.7500; neighbours 6 N at 2.06–2.16 Å
Mn ×4 at 0.3583 0.8744 0.5237; neighbours 3 N at 1.97–2.07 Å
Cr ×4 at 0.3494 0.3744 0.5253; neighbours 3 N at 1.98–2.01 Å
N ×4 at 0.0838 0.3750 0.5663; neighbours 1 Cr at 2.00 Å, 5 Mn at 2.01–2.09 Å
N ×4 at 0.9998 0.3750 0.7502; neighbours 6 Mn at 2.06–2.13 Å
N ×4 at 0.1992 0.1249 0.8905; neighbours 1 Cr at 1.98 Å, 5 Mn at 2.01–2.15 Å
N ×4 at 0.0835 0.8750 0.5669; neighbours 6 Mn at 2.02–2.08 Å
N ×4 at 0.2720 0.1249 0.7004; neighbours 6 Mn at 2.02–2.18 Å
N ×4 at 0.5432 0.3752 0.6552; neighbours 1 Cr at 2.01 Å, 5 Mn at 2.02–2.11 Å
N ×4 at 0.4595 0.3748 0.8467; neighbours 6 Mn at 1.98–2.14 Å
N ×4 at 0.7996 0.1252 0.6088; neighbours 6 Mn at 1.97–2.16 Å
N ×4 at 0.7274 0.1250 0.7996; neighbours 6 Mn at 2.02–2.16 Å
Volume 193.5 Å³ per formula unit, formation energy -668 kJ/mol


Median bond lengths in relaxed crystals

| bond | neighbours | average length, median (Å) | average length, middle 80% (Å) | crystals | example |
| --- | --- | --- | --- | --- | --- |
| Cr(V)–N | 4 | 1.78 | 1.76–1.81 | 13 | NaCrN2 |


Relaxed crystal structure (±0.05 eV per atom)

### Mn3Cr8N9
Space group P2_1/c (No. 14), 80 atoms in the conventional cell
Cell: a = 6.499 Å, b = 7.602 Å, c = 16.277 Å, β = 98.71 °
Mn ×4 at 0.0318 0.0750 0.2449
Mn ×4 at 0.3207 0.8212 0.0303
Mn ×4 at 0.3473 0.4071 0.0314
Cr ×4 at 0.0666 0.8647 0.6045
Cr ×4 at 0.0465 0.1243 0.0735
Cr ×4 at 0.3398 0.8575 0.2252
Cr ×4 at 0.2541 0.3418 0.1881
Cr ×4 at 0.1934 0.3711 0.3743
Cr ×4 at 0.4400 0.1135 0.3369
Cr ×4 at 0.5342 0.1056 0.1569
Cr ×4 at 0.7994 0.3701 0.1114
N ×4 at 0.0876 0.3853 0.0815
N ×4 at 0.9430 0.2764 0.2984
N ×4 at 0.2395 0.1217 0.4148
N ×4 at 0.0327 0.8654 0.0493
N ×4 at 0.2447 0.0891 0.1763
N ×4 at 0.5292 0.3634 0.1580
N ×4 at 0.5053 0.3505 0.3686
N ×4 at 0.7507 0.1179 0.0824
N ×4 at 0.7605 0.9970 0.2258
Volume 198.7 Å³ per formula unit, formation energy -4.02 eV per formula unit